Polymorphs of LiMg14Hf (calculated, ±7 meV/atom)

a) P-6m2, 355.7 Å³ per formula unit, relative energy 0 meV/atom; a = 6.379 Å, c = 10.094 Å
   Li: 12 Mg at 3.10–3.19 Å
   Hf: 12 Mg at 3.09–3.19 Å
   Mg: 10 to 12 Mg at 3.11–3.27 Å, 0 to 2 Li at 3.10–3.19 Å, 0 to 2 Hf at 3.09–3.19 Å
b) Amm2, 356.7 Å³ per formula unit, relative energy 19 meV/atom; a = 10.122 Å, b = 6.406 Å, c = 11.000 Å
   Li: 10 Mg at 3.06–3.27 Å, 2 Hf at 3.20 Å
   Hf: 10 Mg at 3.08–3.19 Å, 2 Li at 3.20 Å
   Mg: 8 to 12 Mg at 3.08–3.30 Å, 0 to 2 Li at 3.06–3.27 Å, 0 to 2 Hf at 3.08–3.19 Å